# Crystal structures (computed, from a machine-learned potential, ±0.03 eV/atom)

LiFe2F5
Space group P-1 (No. 2), 32 atoms in the conventional cell
Cell: a = 6.238 Å, b = 7.689 Å, c = 8.604 Å, α = 105.68 °, β = 92.35 °, γ = 100.90 °
Li ×2 at 0.7838 0.2089 0.4446; neighbours 4 F at 1.85–1.89 Å
Li ×2 at 0.3246 0.2143 0.1607; neighbours 4 F at 1.83–1.89 Å
Fe ×2 at 0.5442 0.1888 0.7966; neighbours 6 F at 1.98–2.24 Å
Fe ×2 at 0.0382 0.1570 0.7893; neighbours 6 F at 2.00–2.20 Å
Fe ×2 at 0.3263 0.3861 0.5734; neighbours 6 F at 1.99–2.14 Å
Fe ×2 at 0.8683 0.3925 0.1194; neighbours 6 F at 2.00–2.23 Å
F ×2 at 0.7390 0.9996 0.7750; neighbours 1 Li at 1.85 Å, 2 Fe at 2.00–2.04 Å
F ×2 at 0.2589 0.9946 0.7357; neighbours 1 Li at 1.85 Å, 2 Fe at 2.01–2.04 Å
F ×2 at 0.5464 0.2179 0.5750; neighbours 1 Li at 1.89 Å, 2 Fe at 1.98–2.06 Å
F ×2 at 0.8681 0.3870 0.8662; neighbours 4 Fe at 2.10–2.24 Å
F ×2 at 0.0336 0.2056 0.5685; neighbours 1 Li at 1.86 Å, 2 Fe at 2.03–2.07 Å
F ×2 at 0.3154 0.3791 0.8204; neighbours 4 Fe at 2.14–2.23 Å
F ×2 at 0.5672 0.2337 0.0365; neighbours 1 Li at 1.89 Å, 2 Fe at 1.99–2.02 Å
F ×2 at 0.8389 0.4059 0.3530; neighbours 1 Li at 1.87 Å, 2 Fe at 2.00–2.04 Å
F ×2 at 0.0714 0.2173 0.0371; neighbours 1 Li at 1.87 Å, 2 Fe at 2.03–2.05 Å
F ×2 at 0.3918 0.3997 0.3516; neighbours 1 Li at 1.83 Å, 2 Fe at 1.99–2.11 Å
Volume 97.1 Å³ per formula unit, formation energy -2.587 eV/atom

---

Li3Fe4F19
Space group P-1 (No. 2), 52 atoms in the conventional cell
Cell: a = 5.177 Å, b = 11.627 Å, c = 12.330 Å, α = 101.53 °, β = 99.67 °, γ = 102.16 °
Li ×2 at 0.6521 0.8323 0.9160; neighbours 5 F at 1.83–2.36 Å
Li ×2 at 0.3036 0.2349 0.4718; neighbours 4 F at 1.88–2.00 Å
Li ×2 at 0.6256 0.4450 0.1544; neighbours 4 F at 1.85–1.94 Å
Fe ×2 at 0.1899 0.9558 0.7921; neighbours 7 F at 1.81–2.08 Å
Fe ×2 at 0.1199 0.6791 0.6522; neighbours 6 F at 1.70–2.04 Å
Fe ×2 at 0.0516 0.3720 0.9873; neighbours 6 F at 1.70–2.10 Å
Fe ×2 at 0.3135 0.9219 0.3798; neighbours 6 F at 1.71–2.15 Å
F ×2 at 0.0658 0.8663 0.4459; neighbours 1 Fe at 1.71 Å
F ×2 at 0.0574 0.9535 0.2686; neighbours 2 Fe at 1.89–1.97 Å
F ×2 at 0.5504 0.0169 0.8982; neighbours 1 Fe at 1.99 Å, 1 Li at 2.36 Å
F ×2 at 0.0996 0.7635 0.1069; neighbours 1 Fe at 1.70 Å
F ×2 at 0.1872 0.6571 0.9303; neighbours 1 Fe at 1.75 Å, 1 Li at 1.94 Å
F ×2 at 0.3488 0.8075 0.7862; neighbours 1 Li at 1.97 Å, 2 Fe at 1.99–2.05 Å
F ×2 at 0.1883 0.5243 0.0821; neighbours 2 Fe at 1.84–2.10 Å
F ×2 at 0.1319 0.3711 0.4784; neighbours 1 Fe at 1.80 Å, 1 Li at 1.97 Å
F ×2 at 0.0089 0.1664 0.3476; neighbours 1 Li at 1.88 Å, 2 Fe at 1.96–2.04 Å
F ×2 at 0.1251 0.3584 0.2756; neighbours 1 Fe at 1.70 Å
F ×2 at 0.3198 0.1190 0.9147; neighbours 1 Li at 2.02 Å, 1 Fe at 2.08 Å
F ×2 at 0.3703 0.7204 0.5773; neighbours 1 Fe at 1.76 Å, 1 Li at 1.89 Å
F ×2 at 0.2799 0.5687 0.6983; neighbours 1 Fe at 1.80 Å, 1 Li at 1.85 Å
F ×2 at 0.2631 0.4133 0.8953; neighbours 1 Fe at 1.77 Å, 1 Li at 1.88 Å
F ×2 at 0.3419 0.7780 0.3264; neighbours 1 Fe at 1.72 Å
F ×2 at 0.5850 0.9842 0.3176; neighbours 2 Fe at 1.80–2.06 Å
F ×2 at 0.0299 0.1006 0.1200; neighbours 1 Fe at 1.81 Å, 1 Li at 1.83 Å
F ×2 at 0.3170 0.3230 0.0790; neighbours 2 Li at 1.86 Å, 1 Fe at 1.89 Å
F ×2 at 0.6208 0.9255 0.5221; neighbours 2 Fe at 1.86–2.15 Å, 1 Li at 2.00 Å
Volume 346.8 Å³ per formula unit, formation energy -2.185 eV/atom

---

LiFeF3
Space group R-3 (No. 148), 30 atoms in the conventional cell
Cell: a = 5.158 Å, c = 13.771 Å
Li ×6 at 0.0000 0.0000 0.8576; neighbours 6 F at 1.95–2.17 Å
Fe ×6 at 0.6667 0.3333 0.9833; neighbours 6 F at 2.03–2.10 Å
F ×18 at 0.6906 0.6959 0.7497; neighbours 2 Li at 1.95–2.17 Å, 2 Fe at 2.03–2.10 Å
Volume 52.9 Å³ per formula unit, formation energy -2.712 eV/atom

---

LiFeF5
Space group P2_1/c (No. 14), 28 atoms in the conventional cell
Cell: a = 5.231 Å, b = 4.689 Å, c = 12.499 Å, β = 99.93 °
Li ×4 at 0.8562 0.7915 0.1344; neighbours 6 F at 1.85–2.20 Å
Fe ×4 at 0.3486 0.2664 0.1387; neighbours 6 F at 1.73–2.23 Å
F ×4 at 0.2523 0.0933 0.0079; neighbours 1 Fe at 1.82 Å, 1 Li at 1.85 Å
F ×4 at 0.1602 0.5722 0.1072; neighbours 1 Fe at 1.75 Å, 1 Li at 1.97 Å
F ×4 at 0.6203 0.4361 0.1075; neighbours 1 Fe at 1.73 Å, 1 Li at 2.07 Å
F ×4 at 0.0969 0.1170 0.1999; neighbours 1 Fe at 1.78 Å, 2 Li at 2.06–2.20 Å
F ×4 at 0.5592 0.9765 0.1996; neighbours 2 Fe at 1.83–2.23 Å, 1 Li at 2.07 Å
Volume 75.5 Å³ per formula unit, formation energy -2.319 eV/atom